CdPbS2 polymorphs (computed, machine-learned potential, ±3 kJ/mol)

a) R-3m, 90.2 Å³ per formula unit, energy above the lowest 0.0 kJ/mol
   Cd: 6 S at 2.73 Å
   Pb: 6 S at 2.93 Å
   S: 3 Cd at 2.73 Å, 3 Pb at 2.93 Å
b) P4/mmm, 91.0 Å³ per formula unit, energy above the lowest 27.6 kJ/mol
   Cd: 6 S at 2.83 Å
   Pb: 6 S at 2.83 Å
   S: 2 Cd at 2.83 Å, 4 Pb at 2.84 Å
   S: 2 Pb at 2.83 Å, 4 Cd at 2.84 Å